Relaxed crystal structures (calculated, ±0.05 eV/atom)

### Gd2Cl3
Space group C2/m (No. 12), 20 atoms in the conventional cell
Cell: a = 15.111 Å, b = 3.847 Å, c = 10.103 Å, β = 117.47 °
Gd ×4 at 0.8628 0.5000 0.2057; neighbours 5 Cl at 2.71–2.82 Å
Gd ×4 at 0.4100 0.5000 0.5521; neighbours 5 Cl at 2.76–3.08 Å
Cl ×4 at 0.9505 0.5000 0.7692; neighbours 3 Gd at 2.71–2.76 Å
Cl ×4 at 0.8426 0.0000 0.9890; neighbours 3 Gd at 2.81–2.82 Å
Cl ×4 at 0.2691 0.0000 0.3813; neighbours 4 Gd at 2.73–3.08 Å
Volume 130.3 Å³ per formula unit, formation energy -2.103 eV/atom

### GdCl3
Space group P6_3/m (No. 176), 8 atoms in the conventional cell
Cell: a = 7.304 Å, c = 4.097 Å
Gd ×2 at 0.3333 0.6667 0.2500; neighbours 9 Cl at 2.81–2.89 Å
Cl ×6 at 0.3886 0.3014 0.2500; neighbours 3 Gd at 2.81–2.89 Å
Volume 94.6 Å³ per formula unit, formation energy -2.632 eV/atom

### GdH12Cl3O6
Space group P2/c (No. 13), 44 atoms in the conventional cell
Cell: a = 7.846 Å, b = 6.494 Å, c = 12.004 Å, β = 127.20 °
Gd ×2 at 0.5000 0.1528 0.7500; neighbours 6 O at 2.38–2.41 Å, 2 Cl at 2.77 Å
H ×4 at 0.0342 0.2540 0.5415; neighbours 1 O at 0.97 Å
H ×4 at 0.1296 0.3392 0.4703; neighbours 1 O at 0.97 Å
H ×4 at 0.5293 0.5491 0.8875; neighbours 1 O at 0.98 Å
H ×4 at 0.2996 0.4707 0.8194; neighbours 1 O at 0.97 Å
H ×4 at 0.7501 0.0942 0.6368; neighbours 1 O at 0.98 Å
H ×4 at 0.8276 0.0847 0.2417; neighbours 1 O at 0.97 Å
Cl ×4 at 0.7010 0.8357 0.9422; neighbours 1 Gd at 2.77 Å
Cl ×2 at 0.0000 0.3720 0.2500
O ×4 at 0.1670 0.3039 0.5614; neighbours 2 H at 0.97 Å, 1 Gd at 2.40 Å
O ×4 at 0.4431 0.4241 0.8570; neighbours 2 H at 0.97 Å, 1 Gd at 2.38 Å
O ×4 at 0.7665 0.0527 0.7209; neighbours 2 H at 0.97 Å, 1 Gd at 2.41 Å
Volume 243.5 Å³ per formula unit, formation energy -1.432 eV/atom

### GdIn2Cl5
Space group Pnma (No. 62), 32 atoms in the conventional cell
Cell: a = 12.591 Å, b = 8.593 Å, c = 8.039 Å
Gd ×4 at 0.4946 0.7500 0.9254; neighbours 7 Cl at 2.68–2.78 Å
In ×8 at 0.1696 0.0100 0.9326; neighbours 6 Cl at 3.15–3.41 Å
Cl ×4 at 0.3121 0.7500 0.0966; neighbours 1 Gd at 2.68 Å, 4 In at 3.15–3.41 Å
Cl ×8 at 0.4328 0.0466 0.8308; neighbours 2 Gd at 2.77 Å
Cl ×4 at 0.4940 0.7500 0.5850; neighbours 1 Gd at 2.74 Å, 4 In at 3.15–3.16 Å
Cl ×4 at 0.2030 0.7500 0.6520; neighbours 1 Gd at 2.70 Å, 4 In at 3.15–3.20 Å
Volume 217.5 Å³ per formula unit, formation energy -1.814 eV/atom

### K3GdCl6
Space group Fm-3m (No. 225), 40 atoms in the conventional cell
Cell: a = 11.064 Å
K ×8 at 0.7500 0.7500 0.7500; neighbours 12 Cl at 3.91 Å
K ×4 at 0.5000 0.0000 0.0000; neighbours 6 Cl at 2.90 Å
Gd ×4 at 0.5000 0.0000 0.5000; neighbours 6 Cl at 2.63 Å
Cl ×24 at 0.2381 0.0000 0.0000; neighbours 1 Gd at 2.63 Å, 5 K at 2.90–3.91 Å
Volume 338.6 Å³ per formula unit, formation energy -2.338 eV/atom

### K2GdCl5
Space group Pnma (No. 62), 32 atoms in the conventional cell
Cell: a = 12.516 Å, b = 8.553 Å, c = 7.844 Å
K ×8 at 0.6716 0.5052 0.9456; neighbours 9 Cl at 3.10–3.81 Å
Gd ×4 at 0.9947 0.2500 0.9242; neighbours 7 Cl at 2.69–2.78 Å
Cl ×4 at 0.8203 0.2500 0.1249; neighbours 1 Gd at 2.69 Å, 4 K at 3.19–3.27 Å
Cl ×8 at 0.9242 0.5438 0.8338; neighbours 2 Gd at 2.76–2.78 Å, 3 K at 3.30–3.81 Å
Cl ×4 at 0.9916 0.2500 0.5771; neighbours 1 Gd at 2.72 Å, 4 K at 3.10–3.14 Å
Cl ×4 at 0.7040 0.2500 0.6613; neighbours 1 Gd at 2.70 Å, 4 K at 3.11–3.15 Å
Volume 209.9 Å³ per formula unit, formation energy -2.507 eV/atom

### K3GdCl6
Space group P2_1/c (No. 14), 40 atoms in the conventional cell
Cell: a = 12.985 Å, b = 7.752 Å, c = 12.464 Å, β = 110.42 °
K ×4 at 0.6914 0.5460 0.7338; neighbours 8 Cl at 2.96–3.92 Å
K ×4 at 0.8879 0.9488 0.6256; neighbours 8 Cl at 3.16–3.97 Å
K ×4 at 0.6754 0.0830 0.8908; neighbours 8 Cl at 3.05–3.67 Å
Gd ×2 at 0.5000 0.0000 0.5000; neighbours 6 Cl at 2.65–2.68 Å
Gd ×2 at 0.0000 0.0000 0.0000; neighbours 6 Cl at 2.63–2.70 Å
Cl ×4 at 0.9028 0.5342 0.6528; neighbours 1 Gd at 2.64 Å, 4 K at 3.20–3.67 Å
Cl ×4 at 0.6453 0.7422 0.0037; neighbours 1 Gd at 2.65 Å, 4 K at 3.08–3.92 Å
Cl ×4 at 0.6723 0.1989 0.6099; neighbours 1 Gd at 2.67 Å, 4 K at 3.07–3.60 Å
Cl ×4 at 0.5033 0.3715 0.8015; neighbours 1 Gd at 2.68 Å, 4 K at 3.08–3.49 Å
Cl ×4 at 0.8382 0.8347 0.8466; neighbours 1 Gd at 2.63 Å, 4 K at 2.96–3.97 Å
Cl ×4 at 0.8912 0.2995 0.9278; neighbours 1 Gd at 2.70 Å, 4 K at 3.16–3.44 Å
Volume 294.0 Å³ per formula unit, formation energy -2.440 eV/atom

### K2LiGdCl6
Space group Fm-3m (No. 225), 40 atoms in the conventional cell
Cell: a = 10.236 Å
K ×8 at 0.7500 0.2500 0.2500; neighbours 12 Cl at 3.62 Å
Li ×4 at 0.5000 0.0000 0.0000; neighbours 6 Cl at 2.49 Å
Gd ×4 at 0.0000 0.0000 0.0000; neighbours 6 Cl at 2.63 Å
Cl ×24 at 0.7566 0.5000 0.0000; neighbours 1 Li at 2.49 Å, 1 Gd at 2.63 Å, 4 K at 3.62 Å
Volume 268.1 Å³ per formula unit, formation energy -2.368 eV/atom